Relaxed crystal structures (calculated, ±3 kJ/mol per atom)

### Ba3PrB9O18
Space group P6_3/m (No. 176), 62 atoms in the conventional cell
Cell: a = 7.204 Å, c = 17.094 Å
Ba ×4 at 0.3333 0.6667 0.3668; neighbours 9 O at 2.70–3.01 Å
Ba ×2 at 0.0000 0.0000 0.2500; neighbours 12 O at 2.73–3.34 Å
Pr ×2 at 0.0000 0.0000 0.5000; neighbours 6 O at 2.37 Å
B ×12 at 0.8392 0.2915 0.4142; neighbours 3 O at 1.32–1.40 Å
B ×6 at 0.6222 0.1168 0.2500; neighbours 3 O at 1.32–1.41 Å
O ×6 at 0.8331 0.2912 0.2500; neighbours 2 B at 1.40 Å, 1 Ba at 2.89 Å
O ×6 at 0.3316 0.4126 0.2500; neighbours 1 B at 1.32 Å, 3 Ba at 2.70–2.73 Å
O ×12 at 0.0036 0.2575 0.4131; neighbours 1 B at 1.32 Å, 1 Pr at 2.37 Å, 2 Ba at 2.82–3.34 Å
O ×12 at 0.6261 0.1250 0.4156; neighbours 2 B at 1.40 Å, 1 Ba at 3.01 Å
Volume 384.2 Å³ per formula unit, formation energy −9075 kJ/mol
Same arrangement of atoms: Ba3BiB9O18, Ba3LuB9O18, Ba3TmB9O18, Ba3SmB9O18

---

### Ba3ScB3O9
Space group P6_3cm (No. 185), 96 atoms in the conventional cell
Cell: a = 9.246 Å, c = 17.075 Å
Ba ×4 at 0.3333 0.6667 0.5549; neighbours 9 O at 2.71–3.01 Å
Ba ×6 at 0.0000 0.6555 0.9060; neighbours 10 O at 2.65–3.56 Å
Ba ×6 at 0.0000 0.6784 0.1547; neighbours 11 O at 2.70–3.55 Å
Ba ×2 at 0.0000 0.0000 0.0005; neighbours 9 O at 2.72–2.92 Å
Sc ×2 at 0.0000 0.0000 0.2837; neighbours 6 O at 2.10 Å
Sc ×4 at 0.6667 0.3333 0.7773; neighbours 6 O at 2.09–2.12 Å
B ×6 at 0.0000 0.3389 0.2063; neighbours 3 O at 1.38 Å
B ×6 at 0.0000 0.3278 0.8501; neighbours 3 O at 1.38 Å
B ×6 at 0.0000 0.3329 0.0294; neighbours 3 O at 1.38 Å
O ×12 at 0.5232 0.8507 0.3458; neighbours 1 B at 1.38 Å, 1 Sc at 2.09 Å, 3 Ba at 2.82–3.55 Å
O ×12 at 0.8163 0.1492 0.5298; neighbours 1 B at 1.38 Å, 4 Ba at 2.70–2.75 Å
O ×6 at 0.0000 0.1793 0.8594; neighbours 1 B at 1.38 Å, 1 Sc at 2.10 Å, 3 Ba at 2.87–2.92 Å
O ×6 at 0.0000 0.1899 0.2152; neighbours 1 B at 1.39 Å, 1 Sc at 2.11 Å, 3 Ba at 2.79–3.56 Å
O ×6 at 0.0000 0.4821 0.0294; neighbours 1 B at 1.38 Å, 4 Ba at 2.65–2.81 Å
O ×12 at 0.1497 0.6618 0.7010; neighbours 1 B at 1.38 Å, 1 Sc at 2.12 Å, 3 Ba at 2.82–3.01 Å
Volume 210.7 Å³ per formula unit, formation energy −5057 kJ/mol

---

### Ba2Sc2B4O11
Space group C2/c (No. 15), 76 atoms in the conventional cell
Cell: a = 15.971 Å, b = 9.316 Å, c = 6.321 Å, β = 100.63 °
Ba ×8 at 0.6378 0.8345 0.9240; neighbours 12 O at 2.69–3.55 Å
Sc ×4 at 0.5000 0.5000 0.0000; neighbours 6 O at 2.07–2.12 Å
Sc ×4 at 0.2500 0.2500 0.5000; neighbours 6 O at 2.05–2.16 Å
B ×8 at 0.4493 0.8313 0.0878; neighbours 3 O at 1.35–1.44 Å
B ×8 at 0.8299 0.9989 0.2449; neighbours 3 O at 1.36–1.40 Å
O ×8 at 0.5095 0.2747 0.9971; neighbours 1 B at 1.35 Å, 1 Sc at 2.10 Å, 2 Ba at 2.69–3.24 Å
O ×8 at 0.2011 0.1323 0.2305; neighbours 1 B at 1.36 Å, 1 Sc at 2.05 Å, 2 Ba at 2.76–2.93 Å
O ×8 at 0.0874 0.9839 0.2962; neighbours 1 B at 1.40 Å, 2 Sc at 2.07–2.12 Å, 1 Ba at 3.14 Å
O ×8 at 0.2171 0.8792 0.2383; neighbours 1 B at 1.36 Å, 1 Sc at 2.07 Å, 2 Ba at 2.74–2.88 Å
O ×8 at 0.6331 0.1298 0.9806; neighbours 1 B at 1.36 Å, 1 Sc at 2.16 Å, 3 Ba at 2.78–3.55 Å
O ×4 at 0.5000 0.9186 0.2500; neighbours 2 B at 1.44 Å, 4 Ba at 3.23–3.37 Å
Volume 231.1 Å³ per formula unit, formation energy −6019 kJ/mol

---

### Ba3B6Si2O16
Space group P-1 (No. 2), 27 atoms in the conventional cell
Cell: a = 5.008 Å, b = 7.517 Å, c = 8.486 Å, α = 77.22 °, β = 77.70 °, γ = 87.42 °
Ba ×1 at 0.5000 0.0000 0.5000; neighbours 14 O at 2.65–3.50 Å
Ba ×2 at 0.6220 0.5804 0.2334; neighbours 12 O at 2.68–3.43 Å
Si ×2 at 0.2406 0.8264 0.9412; neighbours 4 O at 1.61–1.63 Å
B ×2 at 0.8165 0.7575 0.7966; neighbours 4 O at 1.45–1.50 Å
B ×2 at 0.9673 0.3059 0.4747; neighbours 3 O at 1.33–1.41 Å
B ×2 at 0.0219 0.9091 0.2482; neighbours 4 O at 1.44–1.50 Å
O ×2 at 0.2192 0.8235 0.1342; neighbours 1 B at 1.46 Å, 1 Si at 1.61 Å, 2 Ba at 2.80–3.43 Å
O ×2 at 0.1421 0.3662 0.3196; neighbours 2 B at 1.41–1.48 Å, 3 Ba at 2.82–3.46 Å
O ×2 at 0.9954 0.7054 0.9180; neighbours 1 B at 1.48 Å, 1 Si at 1.63 Å, 2 Ba at 2.91–3.12 Å
O ×2 at 0.9034 0.7711 0.3966; neighbours 2 B at 1.39–1.47 Å, 2 Ba at 2.72–2.80 Å
O ×2 at 0.6976 0.3236 0.4945; neighbours 1 B at 1.33 Å, 3 Ba at 2.65–2.73 Å
O ×2 at 0.4734 0.2752 0.1121; neighbours 1 B at 1.50 Å, 1 Si at 1.62 Å, 3 Ba at 2.90–3.50 Å
O ×2 at 0.8673 0.9429 0.7026; neighbours 2 B at 1.44 Å, 2 Ba at 2.73–3.26 Å
O ×2 at 0.7788 0.9715 0.1729; neighbours 1 B at 1.50 Å, 1 Si at 1.62 Å, 2 Ba at 2.88–2.98 Å
Volume 304.4 Å³ per formula unit, formation energy −8096 kJ/mol

---

### BaB2Si2O8
Space group Pnma (No. 62), 52 atoms in the conventional cell
Cell: a = 8.102 Å, b = 8.167 Å, c = 9.014 Å
Ba ×4 at 0.3857 0.7500 0.0835; neighbours 10 O at 2.64–3.17 Å
Si ×8 at 0.0729 0.0670 0.1895; neighbours 4 O at 1.61–1.62 Å
B ×8 at 0.7709 0.5868 0.0887; neighbours 4 O at 1.46–1.49 Å
O ×4 at 0.2086 0.7500 0.3783; neighbours 2 B at 1.46 Å, 2 Ba at 2.64–3.02 Å
O ×8 at 0.3539 0.5316 0.8537; neighbours 1 B at 1.49 Å, 1 Si at 1.62 Å, 2 Ba at 2.75–3.17 Å
O ×8 at 0.7794 0.5488 0.9296; neighbours 1 B at 1.47 Å, 1 Si at 1.61 Å, 1 Ba at 2.79 Å
O ×8 at 0.0696 0.4340 0.8388; neighbours 1 B at 1.46 Å, 1 Si at 1.61 Å, 1 Ba at 2.77 Å
O ×4 at 0.5049 0.7500 0.6876; neighbours 2 Si at 1.62 Å
Volume 149.1 Å³ per formula unit, formation energy −3946 kJ/mol

---

### Ba3SmB9O18
Space group P6_3/m (No. 176), 62 atoms in the conventional cell
Cell: a = 7.193 Å, c = 16.932 Å
Ba ×4 at 0.3333 0.6667 0.3681; neighbours 9 O at 2.70–3.00 Å
Ba ×2 at 0.0000 0.0000 0.2500; neighbours 12 O at 2.73–3.32 Å
Sm ×2 at 0.0000 0.0000 0.5000; neighbours 6 O at 2.32 Å
B ×12 at 0.8379 0.2887 0.4152; neighbours 3 O at 1.32–1.40 Å
B ×6 at 0.6218 0.1163 0.2500; neighbours 3 O at 1.32–1.41 Å
O ×6 at 0.8331 0.2907 0.2500; neighbours 2 B at 1.40 Å, 1 Ba at 2.88 Å
O ×6 at 0.3317 0.4134 0.2500; neighbours 1 B at 1.32 Å, 3 Ba at 2.70–2.73 Å
O ×12 at 0.0012 0.2527 0.4143; neighbours 1 B at 1.32 Å, 1 Sm at 2.32 Å, 2 Ba at 2.84–3.32 Å
O ×12 at 0.6236 0.1239 0.4165; neighbours 2 B at 1.40 Å, 1 Ba at 3.00 Å
Volume 379.3 Å³ per formula unit, formation energy −9093 kJ/mol
Same arrangement of atoms: Ba3EuB9O18, Ba3TmB9O18, Ba3TbB9O18, Ba3BiB9O18